Relaxed crystal structures (calculated, ±3 kJ/mol per atom)

### Pb2SO5
Space group C2/m (No. 12), 32 atoms in the conventional cell
Cell: a = 13.710 Å, b = 5.640 Å, c = 6.992 Å, β = 116.08 °
Pb ×4 at 0.5254 0.0000 0.7734; neighbours 7 O at 2.27–3.03 Å
Pb ×4 at 0.6475 0.5000 0.6110; neighbours 9 O at 2.31–3.06 Å
S ×4 at 0.8321 0.0000 0.8394; neighbours 4 O at 1.48 Å
O ×4 at 0.0000 0.7470 0.5000; neighbours 4 Pb at 2.27–2.31 Å
O ×4 at 0.7155 0.0000 0.7908; neighbours 1 S at 1.48 Å, 3 Pb at 2.55–3.06 Å
O ×8 at 0.6445 0.2869 0.2566; neighbours 1 S at 1.48 Å, 3 Pb at 2.74–3.05 Å
O ×4 at 0.8993 0.0000 0.0721; neighbours 1 S at 1.48 Å, 3 Pb at 2.56–3.03 Å
Volume 121.4 Å³ per formula unit, formation energy -1163 kJ/mol

### PbSO3
Space group P2_1/m (No. 11), 10 atoms in the conventional cell
Cell: a = 4.467 Å, b = 5.289 Å, c = 6.300 Å, β = 106.14 °
Pb ×2 at 0.3558 0.2500 0.7194; neighbours 9 O at 2.54–2.87 Å
S ×2 at 0.9138 0.7500 0.8270; neighbours 3 O at 1.53 Å
O ×4 at 0.1998 0.0231 0.3264; neighbours 1 S at 1.54 Å, 3 Pb at 2.54–2.82 Å
O ×2 at 0.7333 0.2500 0.1339; neighbours 1 S at 1.53 Å, 3 Pb at 2.69–2.87 Å
Volume 71.5 Å³ per formula unit, formation energy -668 kJ/mol

* * *

### Pb4S2O7
Space group P1 (No. 1), 26 atoms in the conventional cell
Cell: a = 5.637 Å, b = 8.020 Å, c = 10.623 Å, α = 84.67 °, β = 79.80 °, γ = 79.96 °
Pb ×1 at 0.7644 0.0922 0.9572
Pb ×1 at 0.2314 0.9089 0.0414
Pb ×1 at 0.2545 0.6373 0.3258
Pb ×1 at 0.7456 0.3626 0.6737
Pb ×1 at 0.3714 0.0794 0.3018
Pb ×1 at 0.6292 0.9197 0.6978
Pb ×1 at 0.7197 0.6114 0.0390
Pb ×1 at 0.2795 0.3906 0.9618
S ×1 at 0.8199 0.1644 0.4469
S ×1 at 0.1807 0.8353 0.5532
S ×1 at 0.8098 0.3682 0.3203
S ×1 at 0.1903 0.6317 0.6798
O ×1 at 0.7547 0.5237 0.3890
O ×1 at 0.2458 0.4759 0.6114
O ×1 at 0.0519 0.3528 0.2381
O ×1 at 0.9479 0.6472 0.7618
O ×1 at 0.6215 0.3638 0.2400
O ×1 at 0.3783 0.6363 0.7604
O ×1 at 0.4106 0.1305 0.0786
O ×1 at 0.5880 0.8694 0.9215
O ×1 at 0.3117 0.6333 0.0660
O ×1 at 0.6883 0.3672 0.9344
O ×1 at 0.1121 0.9109 0.2435
O ×1 at 0.8903 0.0884 0.7557
O ×1 at 0.5200 0.8115 0.2162
O ×1 at 0.4826 0.1873 0.7845
Volume 232.2 Å³ per formula unit, formation energy -1151 kJ/mol

### PbSO4
Space group Pnma (No. 62), 24 atoms in the conventional cell
Cell: a = 8.375 Å, b = 5.365 Å, c = 6.915 Å
Pb ×4 at 0.1901 0.7500 0.3285
S ×4 at 0.4348 0.2500 0.3173
O ×4 at 0.5918 0.2500 0.4085
O ×8 at 0.5818 0.9749 0.8070
O ×4 at 0.8032 0.2500 0.0407
Volume 77.7 Å³ per formula unit, formation energy -928 kJ/mol

### Pb5SO8
Space group P2_1/c (No. 14), 56 atoms in the conventional cell
Cell: a = 7.242 Å, b = 11.739 Å, c = 11.441 Å, β = 91.01 °
Pb ×4 at 0.1066 0.7586 0.3813
Pb ×4 at 0.1228 0.0911 0.3908
Pb ×4 at 0.6235 0.7456 0.3811
Pb ×4 at 0.3749 0.9365 0.6165
Pb ×4 at 0.8660 0.5817 0.6208
S ×4 at 0.3578 0.8988 0.1522
O ×4 at 0.8685 0.0849 0.5105
O ×4 at 0.6100 0.9044 0.4954
O ×4 at 0.8674 0.7293 0.5066
O ×4 at 0.8595 0.8317 0.2897
O ×4 at 0.3707 0.9143 0.2812
O ×4 at 0.2061 0.8171 0.1257
O ×4 at 0.5338 0.8483 0.1121
O ×4 at 0.3187 0.0079 0.0956
Volume 243.2 Å³ per formula unit, formation energy -1825 kJ/mol